Relaxed crystal structures (calculated, machine-learned potential, ±0.03 eV/atom)

NaIn3NbP3S3O24
Space group P1 (No. 1), 105 atoms in the conventional cell
Cell: a = 8.479 Å, b = 8.510 Å, c = 23.009 Å, α = 89.40 °, β = 89.62 °, γ = 60.17 °
Na: neighbours 5 to 8 O at 2.30–3.01 Å
Nb: neighbours 6 O at 1.84–2.11 Å
In: neighbours 6 O at 2.01–2.26 Å
P: neighbours 4 O at 1.49–1.62 Å
S: neighbours 4 O at 1.45–1.51 Å
O: neighbours 0 to 1 S at 1.45–1.51 Å, 0 to 1 In at 2.01–2.26 Å, 0 to 1 P at 1.49–1.62 Å, 0 to 1 Na at 2.30–3.01 Å, 0 to 1 Nb at 1.84–2.11 Å
Volume 480.1 Å³ per formula unit, formation energy -2.127 eV/atom

Na2In3NbP4S2O24
Space group P1 (No. 1), 108 atoms in the conventional cell
Cell: a = 8.625 Å, b = 8.638 Å, c = 22.482 Å, α = 89.99 °, β = 89.91 °, γ = 60.11 °
Na: neighbours 6 O at 2.29–2.88 Å
Nb: neighbours 6 O at 1.91–2.08 Å
In: neighbours 6 O at 2.02–2.27 Å
P: neighbours 4 O at 1.49–1.60 Å
S: neighbours 4 O at 1.45–1.51 Å
O: neighbours 0 to 1 S at 1.45–1.51 Å, 0 to 1 In at 2.02–2.27 Å, 0 to 1 P at 1.49–1.60 Å, 0 to 1 Nb at 1.91–2.08 Å, 0 to 1 Na at 2.29–2.88 Å
Volume 484.1 Å³ per formula unit, formation energy -2.265 eV/atom

Na6In3NbSi2P4O24
Space group P1 (No. 1), 120 atoms in the conventional cell
Cell: a = 8.940 Å, b = 8.949 Å, c = 22.196 Å, α = 89.72 °, β = 89.70 °, γ = 60.05 °
Na: neighbours 4 to 8 O at 2.24–3.05 Å
Nb: neighbours 6 O at 1.87–2.11 Å
In: neighbours 6 O at 2.01–2.28 Å
Si: neighbours 4 O at 1.57–1.71 Å
P: neighbours 4 O at 1.50–1.57 Å
O: neighbours 0 to 1 Si at 1.57–1.71 Å, 0 to 1 In at 2.01–2.28 Å, 0 to 3 Na at 2.24–3.05 Å, 0 to 1 P at 1.50–1.57 Å, 0 to 1 Nb at 1.87–2.11 Å
Volume 512.9 Å³ per formula unit, formation energy -2.545 eV/atom